Polymorphs of Pm3Zn (computed, machine-learned potential, ±7 meV/atom)

1) I4/mmm, 107.2 Å³ per formula unit, relative energy 36 meV/atom; a = 4.679 Å, c = 9.791 Å
   Pm (0.500, 0.000, 0.750): 14 Pm at 3.31–4.90 Å, 4 Zn at 3.39 Å
   Pm (0.000, 0.000, 0.500): 4 Zn at 3.31 Å, 12 Pm at 3.39–4.68 Å
   Zn (0.500, 0.500, 0.500): 12 Pm at 3.31–3.39 Å

2) P6_3/mmc, 107.4 Å³ per formula unit, relative energy 0 meV/atom; a = 6.833 Å, c = 5.309 Å
   Pm (0.351, 0.176, 0.750): 14 Pm at 3.23–4.93 Å, 4 Zn at 3.25–3.42 Å
   Zn (0.667, 0.333, 0.250): 12 Pm at 3.25–3.42 Å

Polymorphs of Pm3Zr (±0.6 kcal/mol)

A) I4/mmm, 117.4 Å³ per formula unit, energy above the lowest 0.5 kcal/mol
   Pm: 14 Pm at 3.46–4.91 Å, 4 Zr at 3.46 Å
   Pm: 12 Pm at 3.46–4.91 Å, 4 Zr at 3.47 Å
   Zr: 12 Pm at 3.46 Å
B) P6_3/mmc, 119.4 Å³ per formula unit, energy above the lowest 0.0 kcal/mol
   Pm: 12 Pm at 3.40–4.87 Å, 4 Zr at 3.42–3.51 Å
   Zr: 12 Pm at 3.42–3.51 Å

Crystal structures (±0.05 eV/atom)

### Pm3Zr
Space group P6_3/mmc (No. 194), 8 atoms in the conventional cell
Cell: a = 7.021 Å, c = 5.593 Å
Pm ×6 at 0.3441 0.1721 0.7500; neighbours 12 Pm at 3.40–4.87 Å, 4 Zr at 3.42–3.51 Å
Zr ×2 at 0.6667 0.3333 0.2500; neighbours 12 Pm at 3.42–3.51 Å
Volume 119.4 Å³ per formula unit, formation energy 0.123 eV/atom
Same arrangement of atoms: Pr3Tm, Y3Sb, Nd3In

### PmZr
Space group P-6m2 (No. 187), 2 atoms in the conventional cell
Cell: a = 3.346 Å, c = 5.536 Å
Pm ×1 at 0.6667 0.3333 0.0000; neighbours 6 Pm at 3.35 Å, 6 Zr at 3.38 Å
Zr ×1 at 0.3333 0.6667 0.5000; neighbours 6 Zr at 3.35 Å, 6 Pm at 3.38 Å
Volume 53.7 Å³ per formula unit, formation energy 0.155 eV/atom
Same arrangement of atoms: LaAc, HoZr, PdAg, PmPr

### Pr
Space group C2/m (No. 12), 4 atoms in the conventional cell
Cell: a = 6.263 Å, b = 3.616 Å, c = 6.261 Å, β = 109.47 °
Pr ×4 at 0.2480 0.5000 0.7500; neighbours 12 Pr at 3.60–3.63 Å
Volume 33.4 Å³ per formula unit, formation energy 0.010 eV/atom

### Pr
Space group I4/mmm (No. 139), 2 atoms in the conventional cell
Cell: a = 4.257 Å, c = 3.699 Å
Pr ×2 at 0.0000 0.0000 0.0000; neighbours 14 Pr at 3.53–4.26 Å
Volume 33.5 Å³ per formula unit, formation energy 0.083 eV/atom